Relaxed crystal structures (computed, ±1.5 kcal/mol per atom)

### Na4Si23
Space group Pm-3n (No. 223), 54 atoms in the conventional cell
Cell: a = 10.183 Å
Na ×6 at 0.0000 0.2500 0.5000; neighbours 8 Si at 3.43 Å
Na ×2 at 0.5000 0.5000 0.5000; neighbours 20 Si at 3.25–3.35 Å
Si ×16 at 0.6841 0.6841 0.3159; neighbours 4 Si at 2.32–2.36 Å, 1 Na at 3.25 Å
Si ×24 at 0.0000 0.3078 0.1174; neighbours 4 Si at 2.36–2.39 Å, 3 Na at 3.35–3.43 Å
Si ×6 at 0.5000 0.2500 0.0000; neighbours 4 Si at 2.38 Å
Volume 527.9 Å³ per formula unit, formation energy 13 kcal/mol

### Li4TiS4
Space group P-43n (No. 218), 72 atoms in the conventional cell
Cell: a = 10.904 Å
Li ×24 at 0.0825 0.1500 0.6592; neighbours 3 S at 2.44–2.50 Å
Li ×8 at 0.1606 0.8394 0.8394; neighbours 3 S at 2.48 Å
Ti ×2 at 0.0000 0.0000 0.0000; neighbours 4 S at 2.24 Å
Ti ×6 at 0.0000 0.5000 0.2500; neighbours 4 S at 2.24 Å
S ×24 at 0.1162 0.3758 0.6354; neighbours 1 Ti at 2.24 Å, 3 Li at 2.44–2.50 Å
S ×8 at 0.1185 0.1185 0.8815; neighbours 1 Ti at 2.24 Å, 3 Li at 2.48 Å
Volume 162.1 Å³ per formula unit, formation energy -294 kcal/mol

### ThPb3
Space group Pm-3m (No. 221), 4 atoms in the conventional cell
Cell: a = 4.824 Å
Th ×1 at 0.0000 0.0000 0.0000; neighbours 12 Pb at 3.41 Å, 6 Th at 4.82 Å
Pb ×3 at 0.0000 0.5000 0.5000; neighbours 8 Pb at 3.41 Å, 4 Th at 3.41 Å
Volume 112.3 Å³ per formula unit, formation energy -35 kcal/mol

### CsTbNb6Br18
Space group P-31c (No. 163), 52 atoms in the conventional cell
Cell: a = 9.644 Å, c = 18.075 Å
Cs ×2 at 0.3333 0.6667 0.7500; neighbours 12 Br at 3.89–4.02 Å
Tb ×2 at 0.6667 0.3333 0.7500; neighbours 6 Br at 2.82 Å
Nb ×12 at 0.8448 0.0360 0.5662; neighbours 5 Br at 2.58–2.87 Å
Br ×12 at 0.6283 0.0770 0.6606; neighbours 1 Tb at 2.82 Å, 1 Nb at 2.87 Å, 1 Cs at 3.89 Å
Br ×12 at 0.0426 0.2337 0.6619; neighbours 2 Nb at 2.58 Å, 1 Cs at 4.02 Å
Br ×12 at 0.2767 0.4242 0.5008; neighbours 2 Nb at 2.58 Å
Volume 727.9 Å³ per formula unit, formation energy -786 kcal/mol

Relaxed crystal structure (±0.03 eV/atom)

KWSbO6
Space group Ima2 (No. 46), 36 atoms in the conventional cell
Cell: a = 7.141 Å, b = 10.030 Å, c = 7.519 Å
K ×4 at 0.7500 0.3437 0.0971; neighbours 9 O at 2.74–3.52 Å
Sb ×4 at 0.0000 0.5000 0.4910; neighbours 6 O at 1.95–1.96 Å
W ×4 at 0.2500 0.2624 0.7757; neighbours 6 O at 1.76–2.27 Å
O ×4 at 0.2500 0.9222 0.9850; neighbours 2 Sb at 1.95 Å, 2 K at 2.80–3.02 Å
O ×4 at 0.2500 0.3214 0.9956; neighbours 2 W at 1.76–2.27 Å, 1 K at 3.44 Å
O ×8 at 0.5623 0.6288 0.6777; neighbours 1 W at 1.88 Å, 1 Sb at 1.96 Å, 1 K at 3.16 Å
O ×8 at 0.9363 0.6291 0.3041; neighbours 1 W at 1.90 Å, 1 Sb at 1.96 Å, 2 K at 2.74–3.52 Å
Volume 134.6 Å³ per formula unit, formation energy -2.054 eV/atom